Relaxed crystal structures (computed, machine-learned potential, ±0.05 eV/atom)

### Hf2NiGa3
Space group Cm (No. 8), 12 atoms in the conventional cell
Cell: a = 9.668 Å, b = 4.131 Å, c = 6.416 Å, β = 130.94 °
Hf ×2; neighbours 9 Ga at 2.82–3.01 Å, 3 Ni at 2.96–3.04 Å, 6 Hf at 3.25–4.13 Å
Hf ×2; neighbours 9 Ga at 2.81–3.25 Å, 3 Ni at 2.85–2.88 Å, 6 Hf at 3.25–4.13 Å
Ga ×2; neighbours 1 Ni at 2.36 Å, 3 Ga at 2.50–2.84 Å, 6 Hf at 2.81–3.25 Å
Ga ×2; neighbours 2 Ni at 2.35 Å, 2 Ga at 2.54–2.84 Å, 6 Hf at 2.82–2.97 Å
Ga ×2; neighbours 3 Ga at 2.50–2.54 Å, 1 Ni at 2.51 Å, 6 Hf at 2.85–3.01 Å
Ni ×2; neighbours 4 Ga at 2.35–2.51 Å, 6 Hf at 2.85–3.04 Å
Volume 96.8 Å³ per formula unit, formation energy -0.608 eV/atom

---

### Ba20Nb19Se60
Space group P1 (No. 1), 99 atoms in the conventional cell
Cell: a = 13.729 Å, b = 14.240 Å, c = 15.396 Å, α = 62.54 °, β = 81.07 °, γ = 74.87 °
Ba: neighbours 12 Se at 3.28–4.18 Å
Nb: neighbours 6 Se at 2.42–2.80 Å, 0 to 2 Nb at 2.81–2.89 Å
Se: neighbours 1 to 2 Nb at 2.42–2.80 Å, 4 Ba at 3.28–4.18 Å
Volume 2576.0 Å³ per formula unit, formation energy -1.503 eV/atom